# Crystal structure (calculated, machine-learned potential, ±3 kJ/mol per atom)

Ba6YCl15
Space group C2/c (No. 15), 176 atoms in the conventional cell
Cell: a = 15.232 Å, b = 15.079 Å, c = 29.678 Å, β = 91.13 °
Ba ×8; neighbours 7 Cl at 3.04–3.20 Å
Ba ×8; neighbours 7 Cl at 3.00–3.28 Å
Ba ×8; neighbours 8 Cl at 3.03–3.40 Å
Ba ×8; neighbours 7 Cl at 3.00–3.28 Å
Ba ×8; neighbours 7 Cl at 3.05–3.19 Å
Ba ×8; neighbours 6 Cl at 3.01–3.18 Å
Y ×8; neighbours 7 Cl at 2.62–2.79 Å
Cl ×8; neighbours 1 Y at 2.66 Å, 2 Ba at 3.05–3.12 Å
Cl ×8; neighbours 1 Y at 2.72 Å, 3 Ba at 3.15–3.40 Å
Cl ×8; neighbours 3 Ba at 3.00–3.05 Å
Cl ×8; neighbours 1 Y at 2.62 Å, 2 Ba at 3.19–3.28 Å
Cl ×8; neighbours 3 Ba at 3.01–3.08 Å
Cl ×8; neighbours 1 Y at 2.73 Å, 3 Ba at 3.16–3.39 Å
Cl ×8; neighbours 1 Y at 2.79 Å, 3 Ba at 3.18–3.32 Å
Cl ×8; neighbours 3 Ba at 3.04–3.07 Å
Cl ×8; neighbours 3 Ba at 3.01–3.08 Å
Cl ×8; neighbours 1 Y at 2.62 Å, 2 Ba at 3.19–3.28 Å
Cl ×8; neighbours 3 Ba at 3.00–3.05 Å
Cl ×8; neighbours 3 Ba at 3.03 Å
Cl ×8; neighbours 1 Y at 2.79 Å, 3 Ba at 3.17–3.30 Å
Cl ×8; neighbours 3 Ba at 3.04–3.07 Å
Cl ×8; neighbours 3 Ba at 3.04 Å
Volume 851.9 Å³ per formula unit, formation energy -5943 kJ/mol

# Crystal structure (±0.03 eV per atom)

### Ba10Cu5Hg5O21
Space group P-1 (No. 2), 41 atoms in the conventional cell
Cell: a = 8.550 Å, b = 8.550 Å, c = 10.203 Å, α = 109.58 °, β = 99.65 °, γ = 90.01 °
Ba ×2; neighbours 9 O at 2.65–2.85 Å
Ba ×2; neighbours 8 O at 2.72–2.84 Å
Ba ×2; neighbours 8 O at 2.71–2.84 Å
Ba ×2; neighbours 8 O at 2.71–2.84 Å
Ba ×2; neighbours 8 O at 2.71–2.85 Å
Cu ×2; neighbours 4 O at 1.90–1.92 Å
Cu ×1; neighbours 4 O at 1.91 Å
Cu ×2; neighbours 4 O at 1.91 Å
Hg ×2; neighbours 3 O at 2.01–2.58 Å
Hg ×2; neighbours 3 O at 2.01–2.58 Å
Hg ×1; neighbours 2 O at 1.96 Å
O ×2; neighbours 1 Hg at 2.01 Å, 4 Ba at 2.77–2.83 Å
O ×2; neighbours 1 Hg at 2.01 Å, 4 Ba at 2.76–2.83 Å
O ×2; neighbours 1 Hg at 2.01 Å, 4 Ba at 2.77–2.83 Å
O ×2; neighbours 1 Hg at 2.01 Å, 4 Ba at 2.77–2.83 Å
O ×2; neighbours 1 Hg at 1.96 Å, 4 Ba at 2.84 Å
O ×2; neighbours 2 Cu at 1.91 Å, 4 Ba at 2.71–2.84 Å
O ×2; neighbours 2 Cu at 1.91 Å, 4 Ba at 2.72–2.85 Å
O ×1; neighbours 2 Cu at 1.92 Å, 4 Ba at 2.74 Å
O ×1; neighbours 2 Cu at 1.90 Å, 4 Ba at 2.71–2.83 Å
O ×2; neighbours 2 Cu at 1.92 Å, 4 Ba at 2.72 Å
O ×2; neighbours 2 Cu at 1.91 Å, 4 Ba at 2.72–2.84 Å
O ×1; neighbours 4 Hg at 2.58 Å, 2 Ba at 2.65 Å
Volume 691.5 Å³ per formula unit, formation energy -75.61 eV per formula unit